Relaxed crystal structures (calculated, machine-learned potential, ±3 kJ/mol per atom)

### Li2Ti3NbO8
Space group P6_3mc (No. 186), 28 atoms in the conventional cell
Cell: a = 5.907 Å, c = 9.651 Å
Li ×2 at 0.6667 0.3333 0.4017
Li ×2 at 0.0000 0.0000 0.4922
Ti ×6 at 0.8296 0.1704 0.7159
Nb ×2 at 0.6667 0.3333 0.9869
O ×6 at 0.8356 0.6712 0.0962
O ×6 at 0.5178 0.4822 0.8405
O ×2 at 0.6667 0.3333 0.6054
O ×2 at 0.0000 0.0000 0.8098
Volume 145.8 Å³ per formula unit, formation energy -3933 kJ/mol
Same arrangement of atoms: Li2Ti3VO8, Li2Ti3SnO8, Li2NiMn3O8, Li2Mn3CrO8

### Li4Ti3NbO8
Space group C2 (No. 5), 32 atoms in the conventional cell
Cell: a = 10.063 Å, b = 5.854 Å, c = 6.053 Å, β = 124.63 °
Li ×2 at 0.5000 0.9964 0.0000
Li ×4 at 0.7440 0.7516 0.9780
Li ×2 at 0.5000 0.5013 0.0000
Ti ×4 at 0.7429 0.2540 0.5039
Ti ×2 at 0.5000 0.0267 0.5000
Nb ×2 at 0.0000 0.9724 0.5000
O ×4 at 0.7557 0.4976 0.2773
O ×4 at 0.0082 0.2508 0.2735
O ×4 at 0.2492 0.5067 0.2609
O ×4 at 0.9983 0.7419 0.2313
Volume 146.7 Å³ per formula unit, formation energy -4214 kJ/mol